Relaxed crystal structure (calculated, machine-learned potential, ±0.05 eV per atom)

SrMg6Nb
Space group P4/mmm (No. 123), 8 atoms in the conventional cell
Cell: a = 6.519 Å, c = 4.539 Å
Sr ×1 at 0.0000 0.0000 0.5000
Mg ×2 at 0.0000 0.5000 0.5000
Mg ×4 at 0.7224 0.2776 0.0000
Nb ×1 at 0.5000 0.5000 0.5000
Volume 192.9 Å³ per formula unit, formation energy 1.37 eV per formula unit
Same arrangement of atoms: KMg6Nb

---

Relaxed crystal structures (±5 kJ/mol per atom)

### Mg6TiNb
Space group Amm2 (No. 38), 16 atoms in the conventional cell
Cell: a = 4.977 Å, b = 5.906 Å, c = 11.170 Å
Mg ×4 at 0.0000 0.2496 0.4236; neighbours 8 Mg at 2.95–3.12 Å, 2 Ti at 3.13–3.19 Å, 2 Nb at 3.16 Å
Mg ×4 at 0.5000 0.7461 0.0842; neighbours 8 Mg at 2.91–3.31 Å, 2 Nb at 3.05 Å, 2 Ti at 3.06 Å
Mg ×2 at 0.5000 0.0000 0.3192; neighbours 10 Mg at 2.95–3.30 Å, 2 Ti at 2.99 Å
Mg ×2 at 0.5000 0.5000 0.3202; neighbours 10 Mg at 2.95–3.31 Å, 2 Nb at 2.98 Å
Ti ×2 at 0.0000 0.0000 0.1703; neighbours 2 Nb at 2.95 Å, 10 Mg at 2.99–3.19 Å
Nb ×2 at 0.0000 0.5000 0.1740; neighbours 2 Ti at 2.95 Å, 10 Mg at 2.98–3.16 Å
Volume 164.2 Å³ per formula unit, formation energy 182 kJ/mol

### Mg14TiNb
Space group P-6m2 (No. 187), 16 atoms in the conventional cell
Cell: a = 6.311 Å, c = 9.956 Å
Mg ×3 at 0.0039 0.5020 0.0000; neighbours 10 Mg at 3.08–3.19 Å, 2 Ti at 3.16 Å
Mg ×3 at 0.0020 0.5010 0.5000; neighbours 10 Mg at 3.09–3.17 Å, 2 Nb at 3.16 Å
Mg ×6 at 0.1598 0.8402 0.2522; neighbours 1 Nb at 3.02 Å, 10 Mg at 3.03–3.28 Å, 1 Ti at 3.06 Å
Mg ×2 at 0.6667 0.3333 0.2482; neighbours 12 Mg at 3.08–3.16 Å
Ti ×1 at 0.0000 0.0000 0.0000; neighbours 12 Mg at 3.06–3.16 Å
Nb ×1 at 0.0000 0.0000 0.5000; neighbours 12 Mg at 3.02–3.16 Å
Volume 343.4 Å³ per formula unit, formation energy 199 kJ/mol